Crystal structures (calculated, machine-learned potential, ±0.03 eV/atom)

### SrLa5F17
Space group P1 (No. 1), 23 atoms in the conventional cell
Cell: a = 7.082 Å, b = 7.165 Å, c = 7.308 Å, α = 89.04 °, β = 89.64 °, γ = 60.66 °
Sr ×1 at 0.3325 0.6641 0.2787; neighbours 10 F at 2.47–3.01 Å
La ×1 at 0.3403 0.0078 0.7446; neighbours 10 F at 2.35–2.94 Å
La ×1 at 0.9906 0.3483 0.2441; neighbours 11 F at 2.39–3.17 Å
La ×1 at 0.6509 0.0042 0.2441; neighbours 11 F at 2.39–3.18 Å
La ×1 at 0.9895 0.6620 0.7493; neighbours 10 F at 2.37–2.79 Å
La ×1 at 0.6854 0.3141 0.7447; neighbours 10 F at 2.39–2.81 Å
F ×1 at 0.3873 0.9429 0.4267; neighbours 3 La at 2.37–3.17 Å, 1 Sr at 2.48 Å
F ×1 at 0.6736 0.3822 0.4226; neighbours 3 La at 2.39–3.10 Å, 1 Sr at 2.49 Å
F ×1 at 0.6667 0.6724 0.1680; neighbours 2 La at 2.39 Å, 1 Sr at 2.52 Å
F ×1 at 0.6529 0.6639 0.7265; neighbours 3 La at 2.38–2.40 Å
F ×1 at 0.0185 0.9851 0.8024; neighbours 3 La at 2.40–2.46 Å
F ×1 at 0.9601 0.3638 0.9156; neighbours 4 La at 2.41–2.94 Å
F ×1 at 0.6794 0.9624 0.9144; neighbours 4 La at 2.43–2.81 Å
F ×1 at 0.0328 0.2963 0.5825; neighbours 4 La at 2.44–2.79 Å
F ×1 at 0.9482 0.6722 0.4160; neighbours 3 La at 2.45–2.59 Å, 1 Sr at 2.87 Å
F ×1 at 0.3075 0.0445 0.0749; neighbours 3 La at 2.43–2.62 Å, 1 Sr at 3.01 Å
F ×1 at 0.0773 0.6339 0.0645; neighbours 3 La at 2.37–3.18 Å, 1 Sr at 2.49 Å
F ×1 at 0.9841 0.0151 0.2679; neighbours 2 La at 2.41 Å, 1 Sr at 2.52 Å
F ×1 at 0.3374 0.3340 0.7842; neighbours 3 La at 2.35–2.44 Å
F ×1 at 0.3293 0.3234 0.3251; neighbours 2 La at 2.39 Å, 1 Sr at 2.47 Å
F ×1 at 0.3092 0.6656 0.6313; neighbours 3 La at 2.43–2.74 Å, 1 Sr at 2.58 Å
F ×1 at 0.6769 0.0255 0.5808; neighbours 4 La at 2.43–2.73 Å
F ×1 at 0.6180 0.3301 0.0679; neighbours 3 La at 2.40–3.00 Å, 1 Sr at 2.74 Å
Volume 323.2 Å³ per formula unit, formation energy -4.409 eV/atom

### SrCr2BiO6
Space group P1 (No. 1), 10 atoms in the conventional cell
Cell: a = 5.393 Å, b = 5.440 Å, c = 5.460 Å, α = 60.15 °, β = 60.70 °, γ = 89.90 °
Sr ×1 at 0.7604 0.2450 0.5173; neighbours 12 O at 2.50–3.01 Å
Cr ×1 at 0.5141 0.4901 0.0154; neighbours 6 O at 1.82–2.02 Å
Cr ×1 at 0.0058 0.9986 0.0074; neighbours 6 O at 1.94–2.02 Å
Bi ×1 at 0.2887 0.7365 0.5599; neighbours 6 O at 2.22–2.61 Å
O ×1 at 0.2627 0.1875 0.5044; neighbours 2 Cr at 1.94–2.00 Å, 1 Bi at 2.33 Å, 2 Sr at 2.70–2.74 Å
O ×1 at 0.6960 0.7391 0.0539; neighbours 2 Cr at 1.83–2.02 Å, 1 Bi at 2.55 Å, 2 Sr at 2.69–2.80 Å
O ×1 at 0.7906 0.2965 0.9546; neighbours 2 Cr at 1.82–1.98 Å, 1 Bi at 2.61 Å, 2 Sr at 2.62–2.86 Å
O ×1 at 0.2936 0.2711 0.9490; neighbours 2 Cr at 1.94–1.95 Å, 1 Bi at 2.37 Å, 2 Sr at 2.54–2.96 Å
O ×1 at 0.2106 0.6988 0.0261; neighbours 2 Cr at 1.96–1.98 Å, 1 Bi at 2.27 Å, 2 Sr at 2.50–3.01 Å
O ×1 at 0.7245 0.7897 0.5060; neighbours 2 Cr at 1.97–2.02 Å, 1 Bi at 2.22 Å, 2 Sr at 2.52–2.94 Å
Volume 114.8 Å³ per formula unit, formation energy -2.193 eV/atom